## Reaction energies between solids at 0 K (computed)

Cr2O3 + 2 V2O5 = Cr2V4O13   -4 ± 7 kcal/mol
4 SnS + 3 Sb2S3 = Sn4Sb6S13   26 ± 12 kcal/mol
MoO3 + Eu2O3 = Eu2MoO6   -33 ± 3 kcal/mol
P2O5 + Au2O3 = 2 AuPO4   -36 ± 5 kcal/mol
4 Ag2S + SnS2 = Ag8SnS6   -10 ± 8 kcal/mol
TlI + CdI2 = TlCdI3   -1 ± 0.8 kcal/mol


## Lowest-energy products of mixtures of solids, 0 K

Cr2O3 + As2O5 → 2 CrAsO4   -81 ± 19 kJ/mol
4 CCl3 + 3 Re → 4 C + 3 ReCl4   -582 ± 40 kJ/mol
PrI3 + Co: no products of lower energy found
TlF3 + AgF: no products of lower energy found


## Average voltages against Na, lowest structures at 0 K

composition without Na,step,Na per unit of it,voltage against Na metal (V),± (V)
CrO3,CrO3 to Na2Cr3O9,0 to 0.67,3.99,0.13
CrO4,Na2CrO4 to Na3CrO4,2 to 3,1.74,0.13
CrO4,Na3CrO4 to Na4CrO4,3 to 4,1.50,0.13
Cr2C4PO16,Na5Cr2C4PO16 to Na6Cr2C4PO16,5 to 6,2.32,0.2
Cr2P3O12,Na3Cr2P3O12 to Na7Cr4P6O24,3 to 3.5,0.10,0.3
Cr3O8,Cr3O8 to NaCr3O8,0 to 1,4.74,0.14
Cr6O11,Cr6O11 to NaCr6O11,0 to 1,3.21,0.17


## Bond lengths by coordination number

| bond | neighbours | average length, median (Å) | average length, middle 80% (Å) | crystals | example |
| --- | --- | --- | --- | --- | --- |
| Cr(II)–O | 4 | 2.03 | 1.99–2.07 | 74 | Li2CrSiO4 |
| Cr(II)–O | 5 | 2.14 | 2.09–2.17 | 39 | Li2CrP2O7 |
| Cr(II)–O | 6 | 2.15 | 2.03–2.19 | 24 | CaMg6CrO8 |


## Reaction energies between solids at 0 K

2 CrO3 + SrO → SrCr2O7   -2.68 ± 0.17 eV
Yb2Se3 + Cs2Se → 2 CsYbSe2   -1.47 ± 0.2 eV
ZrS2 + Er2S3 → Er2ZrS5   -0.22 ± 0.18 eV


## Average voltages against Li, lowest structures at 0 K (±0.13 V)

composition without Li	step	Li per unit of it	voltage against Li metal (V)
CrV3O8	CrV3O8 to Li2CrV3O8	0 to 2	2.95
CrV3O8	Li2CrV3O8 to Li4CrV3O8	2 to 4	2.52
Cr2H3P4O16	Li2Cr2H3P4O16 to Li4Cr2H3P4O16	2 to 4	3.64
Cr2O7	Li2Cr2O7 to Li6Cr2O7	2 to 6	2.94